## Relaxed crystal structures (calculated, from a machine-learned potential, ±0.03 eV/atom)

### FeP4O11
Space group P2_1/c (No. 14), 64 atoms in the conventional cell
Cell: a = 5.329 Å, b = 22.269 Å, c = 7.423 Å, β = 109.17 °
Fe ×4 at 0.9947 0.8865 0.1272; neighbours 6 O at 2.06–2.16 Å
P ×4 at 0.6934 0.5725 0.1828; neighbours 4 O at 1.45–1.57 Å
P ×4 at 0.6076 0.1961 0.0374; neighbours 4 O at 1.46–1.62 Å
P ×4 at 0.6759 0.1783 0.4489; neighbours 4 O at 1.46–1.57 Å
P ×4 at 0.5981 0.9662 0.2911; neighbours 4 O at 1.46–1.62 Å
O ×4 at 0.9105 0.3451 0.0951; neighbours 1 P at 1.46 Å, 1 Fe at 2.16 Å
O ×4 at 0.9272 0.5761 0.3519; neighbours 1 P at 1.45 Å, 1 Fe at 2.12 Å
O ×4 at 0.7673 0.5449 0.0142; neighbours 2 P at 1.56–1.62 Å
O ×4 at 0.7803 0.9570 0.1827; neighbours 1 P at 1.46 Å, 1 Fe at 2.06 Å
O ×4 at 0.6414 0.8375 0.0130; neighbours 1 P at 1.46 Å, 1 Fe at 2.10 Å
O ×4 at 0.7441 0.1946 0.2669; neighbours 2 P at 1.55–1.62 Å
O ×4 at 0.8165 0.3159 0.4529; neighbours 1 P at 1.47 Å, 1 Fe at 2.06 Å
O ×4 at 0.6588 0.4359 0.2496; neighbours 1 P at 1.47 Å, 1 Fe at 2.08 Å
O ×4 at 0.5369 0.2666 0.0059; neighbours 2 P at 1.56–1.61 Å
O ×4 at 0.5737 0.6361 0.1121; neighbours 2 P at 1.57 Å
O ×4 at 0.5534 0.0381 0.2992; neighbours 2 P at 1.56–1.62 Å
Volume 208.0 Å³ per formula unit, formation energy -2.290 eV/atom

### Fe3PO7
Space group R3m (No. 160), 33 atoms in the conventional cell
Cell: a = 7.982 Å, c = 6.830 Å
Fe ×9 at 0.7964 0.5928 0.7447; neighbours 5 O at 1.89–2.17 Å
P ×3 at 0.6667 0.3333 0.3359; neighbours 4 O at 1.52–1.57 Å
O ×9 at 0.8948 0.1052 0.9397; neighbours 1 P at 1.52 Å, 1 Fe at 1.90 Å
O ×9 at 0.5402 0.4598 0.8498; neighbours 3 Fe at 1.89–1.91 Å
O ×3 at 0.6667 0.3333 0.5662; neighbours 1 P at 1.57 Å, 3 Fe at 2.17 Å
Volume 125.6 Å³ per formula unit, formation energy -1.983 eV/atom
Same arrangement of atoms: Ti3PO7, Ga3PO7

### FePO4
Space group P31c (No. 159), 36 atoms in the conventional cell
Cell: a = 7.325 Å, c = 9.225 Å
Fe ×6 at 0.4426 0.3794 0.5282; neighbours 5 O at 1.82–2.21 Å
P ×2 at 0.6667 0.3333 0.8285; neighbours 4 O at 1.51–1.60 Å
P ×2 at 0.6667 0.3333 0.2209; neighbours 4 O at 1.51–1.61 Å
P ×2 at 0.0000 0.0000 0.4675; neighbours 4 O at 1.46–1.58 Å
O ×6 at 0.2278 0.1077 0.5356; neighbours 1 P at 1.58 Å, 1 Fe at 1.82 Å
O ×6 at 0.4699 0.3332 0.8786; neighbours 1 P at 1.51 Å, 1 Fe at 1.88 Å
O ×6 at 0.1075 0.5337 0.6708; neighbours 1 P at 1.51 Å, 1 Fe at 1.88 Å
O ×2 at 0.6667 0.3333 0.3950; neighbours 1 P at 1.61 Å, 3 Fe at 2.21 Å
O ×2 at 0.0000 0.0000 0.3091; neighbours 1 P at 1.46 Å
O ×2 at 0.6667 0.3333 0.6554; neighbours 1 P at 1.60 Å, 3 Fe at 2.18 Å
Volume 71.4 Å³ per formula unit, formation energy -2.065 eV/atom
Same arrangement of atoms: CoPO4, CrPO4

### FePO4
Space group P2_1/c (No. 14), 24 atoms in the conventional cell
Cell: a = 5.165 Å, b = 9.259 Å, c = 8.667 Å, β = 118.76 °
Fe ×4 at 0.2182 0.8039 0.9961; neighbours 4 O at 1.84–1.88 Å
P ×4 at 0.8702 0.9077 0.2039; neighbours 4 O at 1.53 Å
O ×4 at 0.1277 0.6237 0.8865; neighbours 1 P at 1.53 Å, 1 Fe at 1.87 Å
O ×4 at 0.0631 0.3550 0.4407; neighbours 1 P at 1.53 Å, 1 Fe at 1.84 Å
O ×4 at 0.1878 0.9294 0.8176; neighbours 1 P at 1.53 Å, 1 Fe at 1.88 Å
O ×4 at 0.5961 0.8272 0.1842; neighbours 1 P at 1.53 Å, 1 Fe at 1.86 Å
Volume 90.8 Å³ per formula unit, formation energy -2.161 eV/atom

## Relaxed crystal structures (±3 kJ/mol per atom)

Fe4P3O15
Space group P-1 (No. 2), 44 atoms in the conventional cell
Cell: a = 7.073 Å, b = 7.199 Å, c = 10.388 Å, α = 108.17 °, β = 100.14 °, γ = 91.11 °
Fe ×2 at 0.6434 0.3440 0.1660; neighbours 6 O at 1.87–2.18 Å
Fe ×2 at 0.8339 0.1764 0.8448; neighbours 6 O at 1.67–2.05 Å
Fe ×2 at 0.6408 0.8144 0.6506; neighbours 6 O at 1.77–2.46 Å
Fe ×2 at 0.8746 0.1527 0.3450; neighbours 6 O at 1.86–2.25 Å
P ×2 at 0.0960 0.5451 0.3400; neighbours 4 O at 1.50–1.54 Å
P ×2 at 0.4187 0.2027 0.6711; neighbours 4 O at 1.51–1.59 Å
P ×2 at 0.2375 0.1075 0.9812; neighbours 4 O at 1.50–1.55 Å
O ×2 at 0.7593 0.3253 0.9813; neighbours 2 Fe at 1.67–2.18 Å
O ×2 at 0.8775 0.9516 0.6761; neighbours 3 Fe at 1.86–2.05 Å
O ×2 at 0.5796 0.2642 0.3168; neighbours 3 Fe at 1.77–2.25 Å
O ×2 at 0.9143 0.7645 0.0638; neighbours 1 P at 1.53 Å, 1 Fe at 1.84 Å
O ×2 at 0.5743 0.7701 0.9750; neighbours 1 P at 1.50 Å, 1 Fe at 1.90 Å
O ×2 at 0.5737 0.6017 0.2177; neighbours 1 P at 1.51 Å, 1 Fe at 1.87 Å
O ×2 at 0.8592 0.3771 0.7733; neighbours 1 P at 1.53 Å, 1 Fe at 1.84 Å
O ×2 at 0.7378 0.5742 0.6242; neighbours 1 P at 1.53 Å, 1 Fe at 1.83 Å
O ×2 at 0.7695 0.9161 0.3531; neighbours 1 P at 1.51 Å, 1 Fe at 1.88 Å
O ×2 at 0.9122 0.4031 0.2841; neighbours 1 P at 1.54 Å, 2 Fe at 2.03–2.12 Å
O ×2 at 0.5807 0.0880 0.7344; neighbours 1 P at 1.59 Å, 2 Fe at 1.92–1.98 Å
O ×2 at 0.8066 0.9472 0.8933; neighbours 1 P at 1.55 Å, 2 Fe at 1.89–2.46 Å
O ×2 at 0.7639 0.0797 0.1381; neighbours 1 P at 1.52 Å, 2 Fe at 2.05 Å
O ×2 at 0.5326 0.7832 0.4616; neighbours 1 P at 1.51 Å, 1 Fe at 1.92 Å
O ×2 at 0.9311 0.2941 0.5329; neighbours 1 P at 1.50 Å, 1 Fe at 1.86 Å
Volume 246.6 Å³ per formula unit, formation energy -3909 kJ/mol

---

Fe3P2O16
Space group P-1 (No. 2), 42 atoms in the conventional cell
Cell: a = 7.504 Å, b = 8.346 Å, c = 10.399 Å, α = 67.21 °, β = 87.47 °, γ = 77.87 °
Fe ×2 at 0.2442 0.5676 0.4014; neighbours 5 O at 1.84–2.16 Å
Fe ×2 at 0.1361 0.0522 0.2646; neighbours 6 O at 1.87–2.12 Å
Fe ×2 at 0.3594 0.9634 0.7976; neighbours 6 O at 1.90–2.16 Å
P ×2 at 0.0910 0.2023 0.5148; neighbours 4 O at 1.51–1.59 Å
P ×2 at 0.3913 0.8175 0.1324; neighbours 4 O at 1.51–1.54 Å
O ×2 at 0.1056 0.3966 0.4434; neighbours 1 P at 1.53 Å, 1 Fe at 1.85 Å
O ×2 at 0.0543 0.1385 0.4028; neighbours 1 P at 1.51 Å, 1 Fe at 1.87 Å
O ×2 at 0.2562 0.0886 0.6082; neighbours 1 P at 1.51 Å, 1 Fe at 1.94 Å
O ×2 at 0.9180 0.2004 0.6082; neighbours 1 P at 1.59 Å, 2 Fe at 2.03–2.12 Å
O ×2 at 0.2290 0.9684 0.1269; neighbours 1 P at 1.54 Å, 1 Fe at 1.87 Å
O ×2 at 0.4245 0.8174 0.9878; neighbours 1 P at 1.51 Å, 1 Fe at 1.90 Å
O ×2 at 0.3408 0.6409 0.2272; neighbours 1 P at 1.54 Å, 1 Fe at 1.84 Å
O ×2 at 0.5611 0.8377 0.1964; neighbours 1 P at 1.53 Å, 1 Fe at 1.90 Å
O ×2 at 0.3886 0.1206 0.2728; neighbours 1 O at 1.33 Å, 2 Fe at 2.08–2.10 Å
O ×2 at 0.1173 0.8634 0.8328; neighbours 1 O at 1.32 Å, 2 Fe at 2.05–2.11 Å
O ×2 at 0.9460 0.7013 0.1500; neighbours 1 O at 1.21 Å
O ×2 at 0.5091 0.6337 0.5253; neighbours 1 O at 1.30 Å, 1 Fe at 2.16 Å
O ×2 at 0.3763 0.5513 0.5702; neighbours 1 O at 1.30 Å, 1 Fe at 2.00 Å
O ×2 at 0.9161 0.6001 0.1006; neighbours 1 O at 1.21 Å
O ×2 at 0.2401 0.7498 0.7977; neighbours 1 O at 1.32 Å, 1 Fe at 2.16 Å
O ×2 at 0.2795 0.2611 0.1807; neighbours 1 O at 1.33 Å, 1 Fe at 2.12 Å
Volume 293.3 Å³ per formula unit, formation energy -2525 kJ/mol

---

FeP3O9
Space group P-1 (No. 2), 26 atoms in the conventional cell
Cell: a = 6.459 Å, b = 6.878 Å, c = 7.230 Å, α = 105.53 °, β = 93.27 °, γ = 90.88 °
Fe ×2 at 0.8531 0.4001 0.1373; neighbours 6 O at 1.91–2.16 Å
P ×2 at 0.8716 0.7424 0.5452; neighbours 4 O at 1.49–1.60 Å
P ×2 at 0.6648 0.0954 0.7584; neighbours 4 O at 1.45–1.62 Å
P ×2 at 0.6472 0.5178 0.7716; neighbours 4 O at 1.48–1.57 Å
O ×2 at 0.9401 0.2633 0.3270; neighbours 1 P at 1.49 Å, 1 Fe at 1.92 Å
O ×2 at 0.8910 0.6645 0.3347; neighbours 1 P at 1.49 Å, 1 Fe at 1.99 Å
O ×2 at 0.8234 0.1645 0.9258; neighbours 1 P at 1.51 Å, 1 Fe at 1.91 Å
O ×2 at 0.8316 0.5624 0.9190; neighbours 1 P at 1.52 Å, 2 Fe at 2.12–2.16 Å
O ×2 at 0.7914 0.9608 0.5852; neighbours 2 P at 1.55–1.62 Å
O ×2 at 0.6905 0.6115 0.6016; neighbours 2 P at 1.57–1.60 Å
O ×2 at 0.6332 0.2866 0.6690; neighbours 2 P at 1.56–1.62 Å
O ×2 at 0.5538 0.4108 0.1523; neighbours 1 P at 1.48 Å, 1 Fe at 1.94 Å
O ×2 at 0.5310 0.0019 0.2257; neighbours 1 P at 1.45 Å
Volume 154.4 Å³ per formula unit, formation energy -2841 kJ/mol